Crystal structure (computed, from a machine-learned potential, ±3 kJ/mol per atom)

CuTa2O6
Space group Immm (No. 71), 36 atoms in the conventional cell
Cell: a = 7.437 Å, b = 7.528 Å, c = 7.536 Å
Ta ×8 at 0.2500 0.2500 0.7500; neighbours 6 O at 1.93–2.00 Å
Cu ×2 at 0.0000 0.0000 0.5000; neighbours 4 O at 1.97 Å
Cu ×2 at 0.5000 0.5000 0.5000; neighbours 4 O at 1.96 Å
O ×8 at 0.3077 0.5000 0.6784; neighbours 1 Cu at 1.96 Å, 2 Ta at 2.00 Å
O ×8 at 0.5000 0.1969 0.7046; neighbours 2 Ta at 1.93 Å
O ×8 at 0.3132 0.6848 0.0000; neighbours 1 Cu at 1.97 Å, 2 Ta at 2.00 Å
Volume 105.5 Å³ per formula unit, formation energy -2220 kJ/mol

* * *

Crystal structures (±5 kJ/mol per atom)

Sr3Ca5Mn8O22
Space group P2/m (No. 10), 38 atoms in the conventional cell
Cell: a = 7.491 Å, b = 7.525 Å, c = 7.627 Å, β = 90.03 °
Sr ×1 at 0.5000 0.5000 0.0000
Sr ×1 at 0.5000 0.0000 0.0000
Sr ×1 at 0.5000 0.5000 0.5000
Ca ×1 at 0.0000 0.5000 0.0000
Ca ×1 at 0.0000 0.0000 0.0000
Ca ×1 at 0.5000 0.0000 0.5000
Ca ×1 at 0.0000 0.5000 0.5000
Ca ×1 at 0.0000 0.0000 0.5000
Mn ×4 at 0.7568 0.7579 0.7491
Mn ×4 at 0.2449 0.7441 0.7490
O ×2 at 0.8015 0.0000 0.7508
O ×2 at 0.2881 0.5000 0.7495
O ×2 at 0.2102 0.0000 0.7506
O ×4 at 0.7460 0.7358 0.9971
O ×4 at 0.7680 0.7351 0.5020
O ×4 at 0.5029 0.7727 0.7346
O ×4 at 0.9975 0.6941 0.7586
Volume 429.9 Å³ per formula unit, formation energy -9266 kJ/mol

---

CaH4P2O8
Space group P1 (No. 1), 30 atoms in the conventional cell
Cell: a = 5.537 Å, b = 7.526 Å, c = 8.206 Å, α = 109.55 °, β = 109.35 °, γ = 93.09 °
Ca ×1 at 0.8196 0.6858 0.5848
Ca ×1 at 0.1923 0.3166 0.4212
P ×1 at 0.1680 0.7333 0.3066
P ×1 at 0.8241 0.2630 0.6822
P ×1 at 0.4869 0.7464 0.8434
P ×1 at 0.5185 0.2600 0.1618
H ×1 at 0.9777 0.4750 0.9769
H ×1 at 0.4908 0.9728 0.4918
H ×1 at 0.1388 0.1176 0.7650
H ×1 at 0.8603 0.8841 0.2321
H ×1 at 0.7652 0.0173 0.9899
H ×1 at 0.2400 0.9894 0.0169
H ×1 at 0.5777 0.3254 0.9385
H ×1 at 0.4138 0.6819 0.0645
O ×1 at 0.5671 0.7138 0.0331
O ×1 at 0.2381 0.8244 0.8144
O ×1 at 0.4294 0.2900 0.9702
O ×1 at 0.7680 0.1833 0.1884
O ×1 at 0.2819 0.1075 0.1293
O ×1 at 0.7255 0.8986 0.8781
O ×1 at 0.4939 0.5778 0.6849
O ×1 at 0.9659 0.3993 0.6318
O ×1 at 0.8377 0.3554 0.8866
O ×1 at 0.1655 0.6448 0.1123
O ×1 at 0.0426 0.6025 0.3714
O ×1 at 0.5436 0.1791 0.5577
O ×1 at 0.0370 0.9185 0.3254
O ×1 at 0.9606 0.0812 0.6740
O ×1 at 0.4550 0.8255 0.4464
O ×1 at 0.5142 0.4297 0.3204
Volume 149.4 Å³ per formula unit, formation energy -3167 kJ/mol

---

ErSCl
Space group Pmmn (No. 59), 6 atoms in the conventional cell, origin choice 2
Cell: a = 3.977 Å, b = 5.284 Å, c = 7.423 Å
Er ×2 at 0.7500 0.7500 0.6584
S ×2 at 0.2500 0.7500 0.4071
Cl ×2 at 0.7500 0.2500 0.1085
Volume 78.0 Å³ per formula unit, formation energy -724 kJ/mol